## Crystal structure (calculated, from a machine-learned potential, ±5 kJ/mol per atom)

### KH3CN2O
Space group Pbca (No. 61), 64 atoms in the conventional cell
Cell: a = 7.071 Å, b = 7.160 Å, c = 13.443 Å
K ×8 at 0.8912 0.4508 0.6935; neighbours 3 O at 2.73–3.21 Å, 6 N at 2.85–3.58 Å
H ×8 at 0.3945 0.4059 0.4586; neighbours 1 N at 1.02 Å
H ×8 at 0.2222 0.2408 0.4724; neighbours 1 N at 1.01 Å
H ×8 at 0.1777 0.1266 0.6210; neighbours 1 N at 1.02 Å
C ×8 at 0.3905 0.2830 0.5951; neighbours 1 O at 1.29 Å, 2 N at 1.32–1.39 Å
N ×8 at 0.3516 0.2872 0.4937; neighbours 2 H at 1.01 Å, 1 C at 1.39 Å, 2 K at 3.05–3.58 Å
N ×8 at 0.2879 0.1857 0.6581; neighbours 1 H at 1.02 Å, 1 C at 1.32 Å, 4 K at 2.85–3.42 Å
O ×8 at 0.5385 0.3737 0.6227; neighbours 1 C at 1.29 Å, 3 K at 2.73–3.21 Å
Volume 85.1 Å³ per formula unit, formation energy −526 kJ/mol